# Lowest-energy products of mixtures of solids, 0 K (computed)

HfSe2 + PuSe2: no products of lower energy found
PrI3 + Nb: no products of lower energy found


# Coordination of Hf by Se alone, 71 crystal sites

neighbours	share
6	76%
7	10%
4	6%
5	4%
8	3%
other	1%


# Lowest-energy products of mixtures of solids, 0 K

HfSe2 + ThSe2: no products of lower energy found
Ag2O + ZrO2: no products of lower energy found
V2O5 + La2O3 = 2 LaVO4   -337 ± 19 kJ/mol
LaF3 + EuF2: no products of lower energy found
YBr3 + GeBr4: no products of lower energy found
Ga2Se3 + 3 Mg = 2 Ga + 3 MgSe   -523 ± 30 kJ/mol
SnF4 + Hg2F2 = Hg + HgSnF6   -5 ± 17 kJ/mol
DyI3 + GeI4: no products of lower energy found


HfSe2 + NiSe: no products of lower energy found
NdF3 + Xe: no products of lower energy found
2 WCl6 + 3 Pb ⟶ 3 PbCl2 + WCl2 + WCl4   -134 ± 8 kcal/mol
ThCl4 + ErCl3: no products of lower energy found